# Polymorphs of Ca2Bi10O17 (computed, from a machine-learned potential, ±7 meV/atom)

a) P1, 518.3 Å³ per formula unit, relative energy 15 meV/atom; a = 7.756 Å, b = 7.860 Å, c = 9.724 Å, α = 101.1 °, β = 91.0 °, γ = 116.2 °
   Ca: 7 O at 2.34–2.88 Å
   Bi: 4 to 6 O at 1.99–2.92 Å
   O: 1 to 4 Bi at 1.99–2.92 Å, 0 to 2 Ca at 2.34–2.88 Å
b) P1, 508.5 Å³ per formula unit, relative energy 14 meV/atom; a = 7.631 Å, b = 7.769 Å, c = 9.684 Å, α = 102.8 °, β = 90.7 °, γ = 113.9 °
   Ca: 7 to 8 O at 2.27–2.95 Å
   Bi: 4 to 7 O at 1.98–2.89 Å
   O: 1 to 4 Bi at 1.98–2.89 Å, 0 to 2 Ca at 2.27–2.95 Å
c) P1, 500.1 Å³ per formula unit, relative energy 0 meV/atom; a = 7.363 Å, b = 7.492 Å, c = 9.887 Å, α = 86.0 °, β = 73.8 °, γ = 72.7 °
   Ca: 6 O at 2.28–2.66 Å
   Bi: 4 to 6 O at 1.98–2.91 Å
   O: 2 to 5 Bi at 1.98–2.91 Å, 0 to 2 Ca at 2.28–2.66 Å


# Polymorphs of Ca2BiVO6 (±1.5 kcal/mol)

a) Cmc2_1, 145.6 Å³ per formula unit, energy above the lowest 0.0 kcal/mol
   Ca: 7 O at 2.30–2.76 Å
   V: 4 O at 1.71 Å
   Bi: 4 O at 2.19–2.21 Å
   O: 0 to 2 Bi at 2.19–2.21 Å, 2 to 4 Ca at 2.30–2.76 Å, 0 to 1 V at 1.71 Å

b) P1, 150.8 Å³ per formula unit, energy above the lowest 38.7 kcal/mol
   Ca: 6 O at 2.28–2.45 Å
   V: 5 O at 1.68–2.07 Å
   Bi: 5 O at 2.01–2.84 Å
   O: 0 to 1 V at 1.68–2.07 Å, 2 Ca at 2.28–2.45 Å, 0 to 1 Bi at 2.01–2.84 Å


# CaBiLO5, L = V, Cr, Mn, Fe and Co, space group Pbca (No. 61) (±0.7 kcal/mol per atom)

compound  a (Å)  b (Å)   c (Å)   volume per formula unit (Å³)  energy of formation (kcal/mol)
CaBiVO5   5.405  15.514  11.172  117.1                         -448
CaBiCrO5  5.433  15.317  11.076  115.2                         -387
CaBiMnO5  5.402  15.233  11.168  114.9                         -356
CaBiFeO5  5.400  15.714  10.960  116.3                         -307
CaBiCoO5  5.399  15.085  11.153  113.5                         -271


# Polymorphs of CaCuBiO5 (±1.2 kcal/mol)

A) P2_1/c, 112.1 Å³ per formula unit, relative energy 5.7 kcal/mol; a = 5.512 Å, b = 10.793 Å, c = 7.707 Å, β = 102.1 °
   Ca: 6 O at 2.27–2.51 Å
   Cu: 4 O at 1.78–1.88 Å
   Bi: 6 O at 2.07–2.17 Å
   O: 0 to 1 Cu at 1.78–1.88 Å, 1 to 2 Bi at 2.07–2.17 Å, 1 to 2 Ca at 2.27–2.51 Å
B) P2_1/c, 101.8 Å³ per formula unit, relative energy 0.0 kcal/mol; a = 5.326 Å, b = 15.347 Å, c = 9.962 Å, β = 91.3 °
   Ca: 8 O at 2.25–3.00 Å
   Cu: 5 O at 1.93–2.13 Å
   Bi: 6 O at 2.04–2.46 Å
   O: 0 to 2 Cu at 1.93–2.13 Å, 0 to 2 Bi at 2.04–2.46 Å, 0 to 1 O at 1.49 Å, 0 to 3 Ca at 2.25–3.00 Å